# Relaxed crystal structures (computed, ±0.05 eV/atom)

### CoCN6SCl2
Space group P1 (No. 1), 11 atoms in the conventional cell
Cell: a = 5.639 Å, b = 6.334 Å, c = 6.718 Å, α = 62.15 °, β = 81.53 °, γ = 68.27 °
Co ×1 at 0.9716 0.0100 0.7997; neighbours 4 N at 1.92–1.99 Å, 2 Cl at 2.93–3.00 Å
C ×1 at 0.7296 0.5731 0.7115; neighbours 1 N at 1.16 Å, 1 S at 1.74 Å
S ×1 at 0.5644 0.8962 0.5566; neighbours 4 N at 1.57–1.63 Å, 1 C at 1.74 Å
N ×1 at 0.0340 0.7110 0.0830; neighbours 2 Cl at 1.75 Å, 1 Co at 1.92 Å
N ×1 at 0.3310 0.8784 0.4543; neighbours 1 N at 1.48 Å, 1 S at 1.63 Å
N ×1 at 0.7334 0.0262 0.6093; neighbours 1 N at 1.47 Å, 1 S at 1.63 Å, 1 Co at 1.93 Å
N ×1 at 0.7495 0.0301 0.3872; neighbours 1 N at 1.47 Å, 1 S at 1.58 Å
N ×1 at 0.2762 0.9835 0.6191; neighbours 1 N at 1.48 Å, 1 S at 1.57 Å, 1 Co at 1.95 Å
N ×1 at 0.8381 0.3567 0.7825; neighbours 1 C at 1.16 Å, 1 Co at 1.99 Å
Cl ×1 at 0.7369 0.6667 0.1598; neighbours 1 N at 1.76 Å, 1 Co at 2.93 Å
Cl ×1 at 0.2451 0.4482 0.0469; neighbours 1 N at 1.75 Å, 1 Co at 3.00 Å
Volume 197.0 Å³ per formula unit, formation energy 1.256 eV/atom

### Na3CoC2ClO6
Space group Fd-3 (No. 203), 208 atoms in the conventional cell, origin choice 2
Cell: a = 13.936 Å
Na ×48 at 0.3750 0.3750 0.5987; neighbours 4 O at 2.34–2.42 Å, 2 Cl at 2.82 Å
Co ×16 at 0.5000 0.7500 0.2500; neighbours 6 O at 2.09 Å
C ×32 at 0.4673 0.7827 0.4673; neighbours 3 O at 1.28 Å
Cl ×16 at 0.5000 0.5000 0.5000; neighbours 6 Na at 2.82 Å
O ×96 at 0.4830 0.7253 0.3970; neighbours 1 C at 1.28 Å, 1 Co at 2.09 Å, 2 Na at 2.34–2.42 Å
Volume 169.2 Å³ per formula unit, formation energy -1.826 eV/atom

### CoSiC4Cl3O4
Space group P2_1/c (No. 14), 52 atoms in the conventional cell
Cell: a = 8.432 Å, b = 10.653 Å, c = 11.236 Å, β = 101.72 °
Co ×4 at 0.7207 0.9657 0.7814; neighbours 4 C at 1.79–1.82 Å, 1 Si at 2.25 Å
Si ×4 at 0.8023 0.8459 0.6401; neighbours 3 Cl at 2.04–2.06 Å, 1 Co at 2.25 Å
C ×4 at 0.8966 0.9030 0.8808; neighbours 1 O at 1.14 Å, 1 Co at 1.79 Å
C ×4 at 0.5354 0.6210 0.2410; neighbours 1 O at 1.14 Å, 1 Co at 1.79 Å
C ×4 at 0.7546 0.4036 0.1867; neighbours 1 O at 1.14 Å, 1 Co at 1.81 Å
C ×4 at 0.3454 0.9437 0.0998; neighbours 1 O at 1.13 Å, 1 Co at 1.82 Å
Cl ×4 at 0.9652 0.3829 0.8756; neighbours 1 Si at 2.04 Å
Cl ×4 at 0.7964 0.8432 0.1759; neighbours 1 Si at 2.06 Å
Cl ×4 at 0.6621 0.6316 0.9695; neighbours 1 Si at 2.05 Å
O ×4 at 0.0096 0.6339 0.4442; neighbours 1 C at 1.14 Å
O ×4 at 0.2231 0.6773 0.8736; neighbours 1 C at 1.14 Å
O ×4 at 0.3879 0.8908 0.0246; neighbours 1 C at 1.13 Å
O ×4 at 0.5823 0.1763 0.2842; neighbours 1 C at 1.14 Å
Volume 247.1 Å³ per formula unit, formation energy -0.955 eV/atom

### CoSnC4Cl3O4
Space group R3 (No. 146), 39 atoms in the conventional cell
Cell: a = 9.897 Å, c = 9.064 Å
Co ×3 at 0.6667 0.3333 0.0649; neighbours 4 C at 1.81 Å, 1 Sn at 2.47 Å
Sn ×3 at 0.6667 0.3333 0.3376; neighbours 3 Cl at 2.33 Å, 1 Co at 2.47 Å
C ×9 at 0.6164 0.4853 0.0801; neighbours 1 O at 1.14 Å, 1 Co at 1.81 Å
C ×3 at 0.6667 0.3333 0.8653; neighbours 1 O at 1.13 Å, 1 Co at 1.81 Å
Cl ×9 at 0.5459 0.8793 0.7806; neighbours 1 Sn at 2.33 Å
O ×9 at 0.7524 0.6706 0.7547; neighbours 1 C at 1.14 Å
O ×3 at 0.6667 0.3333 0.7406; neighbours 1 C at 1.13 Å
Volume 256.3 Å³ per formula unit, formation energy -0.883 eV/atom

### Co2SnC8Cl2O8
Space group P2_1/c (No. 14), 84 atoms in the conventional cell
Cell: a = 11.498 Å, b = 11.222 Å, c = 12.366 Å, β = 108.01 °
Co ×4 at 0.0712 0.1822 0.1759; neighbours 4 C at 1.80 Å, 1 Sn at 2.53 Å
Co ×4 at 0.5108 0.6741 0.2083; neighbours 4 C at 1.80 Å, 1 Sn at 2.52 Å
Sn ×4 at 0.7211 0.6663 0.3524; neighbours 2 Cl at 2.37 Å, 2 Co at 2.52 Å
C ×4 at 0.9235 0.3087 0.6988; neighbours 1 O at 1.13 Å, 1 Co at 1.81 Å
C ×4 at 0.3586 0.8226 0.6073; neighbours 1 O at 1.13 Å, 1 Co at 1.81 Å
C ×4 at 0.1171 0.0514 0.2631; neighbours 1 O at 1.14 Å, 1 Co at 1.80 Å
C ×4 at 0.5543 0.9628 0.6554; neighbours 1 O at 1.14 Å, 1 Co at 1.80 Å
C ×4 at 0.5576 0.6830 0.6682; neighbours 1 O at 1.14 Å, 1 Co at 1.81 Å
C ×4 at 0.8821 0.6697 0.7719; neighbours 1 O at 1.14 Å, 1 Co at 1.80 Å
C ×4 at 0.5396 0.3262 0.6668; neighbours 1 O at 1.14 Å, 1 Co at 1.81 Å
C ×4 at 0.0151 0.1652 0.0230; neighbours 1 O at 1.14 Å, 1 Co at 1.81 Å
Cl ×4 at 0.7218 0.6858 0.9907; neighbours 1 Sn at 2.38 Å
Cl ×4 at 0.2729 0.9889 0.0424; neighbours 1 Sn at 2.37 Å
O ×4 at 0.1428 0.0746 0.7587; neighbours 1 C at 1.14 Å
O ×4 at 0.4206 0.5500 0.8793; neighbours 1 C at 1.14 Å
O ×4 at 0.4147 0.0919 0.8559; neighbours 1 C at 1.14 Å
O ×4 at 0.8578 0.4680 0.1819; neighbours 1 C at 1.14 Å
O ×4 at 0.9786 0.1560 0.9267; neighbours 1 C at 1.14 Å
O ×4 at 0.4266 0.8240 0.9104; neighbours 1 C at 1.14 Å
O ×4 at 0.7374 0.1785 0.4552; neighbours 1 C at 1.13 Å
O ×4 at 0.8323 0.3030 0.7158; neighbours 1 C at 1.13 Å
Volume 379.4 Å³ per formula unit, formation energy -0.808 eV/atom

### ZnCrH28C6N12Cl5O8
Space group P-1 (No. 2), 122 atoms in the conventional cell
Cell: a = 10.537 Å, b = 10.808 Å, c = 12.823 Å, α = 101.51 °, β = 101.23 °, γ = 107.89 °
Zn: neighbours 4 Cl at 2.25–2.31 Å
Cr: neighbours 6 O at 1.94–1.99 Å
H: neighbours 0 to 1 N at 1.01 Å, 0 to 1 O at 0.96 Å
C: neighbours 1 O at 1.27 Å, 2 N at 1.32–1.34 Å
N: neighbours 2 H at 1.01 Å, 1 C at 1.32–1.34 Å
Cl: neighbours 0 to 1 Zn at 2.25–2.31 Å
O: neighbours 0 to 1 C at 1.27 Å, 0 to 1 Cr at 1.94–1.99 Å, 0 to 2 H at 0.96 Å
Volume 654.7 Å³ per formula unit, formation energy -0.714 eV/atom

### CsHf6CCl15
Space group Pmma (No. 51), 92 atoms in the conventional cell
Cell: a = 18.355 Å, b = 13.941 Å, c = 9.699 Å
Cs ×4 at 0.2500 0.2476 0.8154; neighbours 10 Cl at 3.40–3.52 Å
Hf ×2 at 0.2500 0.5000 0.0986; neighbours 1 C at 2.21 Å, 5 Cl at 2.50–2.64 Å
Hf ×4 at 0.8873 0.0000 0.0830; neighbours 1 C at 2.22 Å, 5 Cl at 2.49–2.70 Å
Hf ×8 at 0.3370 0.3859 0.3259; neighbours 1 C at 2.25 Å, 5 Cl at 2.50–2.63 Å
Hf ×2 at 0.2500 0.5000 0.5546; neighbours 1 C at 2.21 Å, 5 Cl at 2.51–2.63 Å
Hf ×8 at 0.4692 0.1139 0.1536; neighbours 1 C at 2.25 Å, 5 Cl at 2.49–2.63 Å
C ×2 at 0.5000 0.0000 0.0000; neighbours 6 Hf at 2.22–2.25 Å
C ×2 at 0.2500 0.5000 0.3267; neighbours 6 Hf at 2.21–2.25 Å
Cl ×2 at 0.2500 0.0000 0.8164; neighbours 2 Hf at 2.70 Å, 2 Cs at 3.45 Å
Cl ×2 at 0.2500 0.5000 0.8261; neighbours 2 Hf at 2.63 Å, 2 Cs at 3.52 Å
Cl ×4 at 0.4423 0.5000 0.3256; neighbours 2 Hf at 2.50 Å
Cl ×4 at 0.5000 0.2518 0.0000; neighbours 2 Hf at 2.50 Å
Cl ×4 at 0.2500 0.2477 0.3341; neighbours 2 Hf at 2.50 Å
Cl ×8 at 0.4361 0.2500 0.3308; neighbours 2 Hf at 2.63 Å
Cl ×8 at 0.3395 0.1245 0.0778; neighbours 2 Hf at 2.49 Å, 1 Cs at 3.48 Å
Cl ×8 at 0.3461 0.3749 0.0687; neighbours 2 Hf at 2.50 Å, 1 Cs at 3.51 Å
Cl ×4 at 0.4312 0.0000 0.3398; neighbours 2 Hf at 2.50 Å
Cl ×8 at 0.3485 0.3763 0.5835; neighbours 2 Hf at 2.51 Å, 1 Cs at 3.40 Å
Cl ×8 at 0.9074 0.1251 0.2656; neighbours 2 Hf at 2.51 Å, 1 Cs at 3.45 Å
Volume 620.5 Å³ per formula unit, formation energy -2.035 eV/atom

### CsLaZr6CCl18
Space group P-31c (No. 163), 54 atoms in the conventional cell
Cell: a = 9.436 Å, c = 17.870 Å
Cs ×2 at 0.3333 0.6667 0.7500; neighbours 12 Cl at 3.73–3.93 Å
La ×2 at 0.6667 0.3333 0.7500; neighbours 6 Cl at 2.80 Å
Zr ×12 at 0.8252 0.0369 0.5730; neighbours 1 C at 2.26 Å, 5 Cl at 2.51–2.66 Å
C ×2 at 0.0000 0.0000 0.5000; neighbours 6 Zr at 2.26 Å
Cl ×12 at 0.2744 0.4276 0.5004; neighbours 2 Zr at 2.51 Å
Cl ×12 at 0.0404 0.2346 0.6625; neighbours 2 Zr at 2.52 Å, 1 Cs at 3.93 Å
Cl ×12 at 0.6150 0.0686 0.6605; neighbours 1 Zr at 2.66 Å, 1 La at 2.80 Å, 1 Cs at 3.73 Å
Volume 688.9 Å³ per formula unit, formation energy -2.184 eV/atom